## Lowest-energy products of mixtures of solids, 0 K (calculated, from a machine-learned potential)

Al2S3 + B2S3: no products of lower energy found
HBr + ZnBr2: no products of lower energy found
PdSe + 2 Rb -> Pd + Rb2Se   -2.97 ± 0.15 eV